# Crystal structure (calculated, ±0.03 eV/atom)

Co3Mn3Te2O12
Space group R3 (No. 146), 60 atoms in the conventional cell
Cell: a = 8.689 Å, c = 10.539 Å
Mn ×9; neighbours 6 O at 2.09–2.34 Å
Co ×9; neighbours 6 O at 2.05–2.30 Å
Te ×3; neighbours 6 O at 1.92 Å
Te ×3; neighbours 6 O at 1.92 Å
O ×9; neighbours 1 Te at 1.92 Å, 2 Mn at 2.09–2.34 Å, 1 Co at 2.10 Å
O ×9; neighbours 1 Te at 1.92 Å, 2 Co at 2.05–2.30 Å, 1 Mn at 2.19 Å
O ×9; neighbours 1 Te at 1.92 Å, 1 Co at 2.09 Å, 2 Mn at 2.18–2.22 Å
O ×9; neighbours 1 Te at 1.92 Å, 1 Mn at 2.09 Å, 2 Co at 2.14–2.16 Å
Volume 229.7 Å³ per formula unit, formation energy -1.554 eV/atom